Crystal structures (calculated, ±5 kJ/mol per atom)

RbEuP4O12
Space group P2_1/c (No. 14), 72 atoms in the conventional cell
Cell: a = 10.342 Å, b = 8.948 Å, c = 12.787 Å, β = 124.94 °
Rb ×4 at 0.2393 0.4307 0.5442; neighbours 11 O at 2.88–3.48 Å
Eu ×4 at 0.3158 0.7274 0.8163; neighbours 8 O at 2.32–2.46 Å
P ×4 at 0.3212 0.3278 0.8617; neighbours 4 O at 1.48–1.60 Å
P ×4 at 0.9770 0.5249 0.2251; neighbours 4 O at 1.48–1.60 Å
P ×4 at 0.1966 0.8948 0.5214; neighbours 4 O at 1.48–1.60 Å
P ×4 at 0.3848 0.0950 0.7398; neighbours 4 O at 1.48–1.60 Å
O ×4 at 0.1356 0.5932 0.3073; neighbours 1 P at 1.48 Å, 1 Eu at 2.41 Å, 1 Rb at 2.95 Å
O ×4 at 0.9635 0.4540 0.1042; neighbours 2 P at 1.60 Å
O ×4 at 0.9322 0.4143 0.2861; neighbours 1 P at 1.49 Å, 1 Eu at 2.46 Å, 1 Rb at 3.00 Å
O ×4 at 0.3664 0.4673 0.8278; neighbours 1 P at 1.48 Å, 1 Eu at 2.37 Å, 1 Rb at 3.09 Å
O ×4 at 0.3004 0.6583 0.9841; neighbours 1 P at 1.48 Å, 1 Eu at 2.32 Å
O ×4 at 0.1602 0.7920 0.5923; neighbours 1 P at 1.48 Å, 1 Eu at 2.42 Å, 1 Rb at 3.48 Å
O ×4 at 0.5746 0.7422 0.0111; neighbours 1 P at 1.48 Å, 1 Eu at 2.40 Å, 1 Rb at 2.93 Å
O ×4 at 0.2740 0.2076 0.7524; neighbours 2 P at 1.60 Å, 1 Rb at 3.18 Å
O ×4 at 0.2617 0.0512 0.5945; neighbours 2 P at 1.59 Å, 1 Rb at 3.44 Å
O ×4 at 0.4838 0.6812 0.7460; neighbours 1 P at 1.48 Å, 1 Eu at 2.41 Å, 2 Rb at 3.26–3.40 Å
O ×4 at 0.4245 0.9630 0.8232; neighbours 1 P at 1.48 Å, 1 Eu at 2.37 Å, 1 Rb at 2.88 Å
O ×4 at 0.8475 0.6549 0.1615; neighbours 2 P at 1.60 Å, 1 Rb at 3.33 Å
Volume 242.5 Å³ per formula unit, formation energy -4746 kJ/mol

Er3InN
Space group Pm-3m (No. 221), 5 atoms in the conventional cell
Cell: a = 4.723 Å
Er ×3 at 0.0000 0.0000 0.5000; neighbours 2 N at 2.36 Å, 4 In at 3.34 Å, 8 Er at 3.34 Å
In ×1 at 0.5000 0.5000 0.5000; neighbours 12 Er at 3.34 Å
N ×1 at 0.0000 0.0000 0.0000; neighbours 6 Er at 2.36 Å
Volume 105.3 Å³ per formula unit, formation energy -544 kJ/mol

Na5Cu3O6
Space group P2_1/c (No. 14), 56 atoms in the conventional cell
Cell: a = 5.666 Å, b = 16.737 Å, c = 8.141 Å, β = 111.16 °
Na ×4 at 0.3920 0.6381 0.1155; neighbours 5 O at 2.28–2.62 Å
Na ×4 at 0.6665 0.5471 0.4425; neighbours 4 O at 2.29–2.43 Å
Na ×4 at 0.3940 0.4590 0.1257; neighbours 5 O at 2.29–2.55 Å
Na ×4 at 0.6060 0.7798 0.3803; neighbours 5 O at 2.26–2.59 Å
Na ×4 at 0.6377 0.3392 0.4443; neighbours 6 O at 2.30–3.04 Å
Cu ×4 at 0.9999 0.2975 0.2601; neighbours 4 O at 1.82–1.85 Å
Cu ×4 at 0.9736 0.6300 0.2336; neighbours 4 O at 1.92–1.96 Å
Cu ×4 at 0.9712 0.4647 0.2374; neighbours 4 O at 1.92–1.96 Å
O ×4 at 0.7217 0.5477 0.1774; neighbours 2 Cu at 1.92 Å, 4 Na at 2.29–2.32 Å
O ×4 at 0.7772 0.2150 0.2230; neighbours 2 Cu at 1.82–1.94 Å, 4 Na at 2.28–3.04 Å
O ×4 at 0.7462 0.7222 0.1778; neighbours 2 Cu at 1.84–1.96 Å, 4 Na at 2.26–2.83 Å
O ×4 at 0.2304 0.5476 0.3158; neighbours 2 Cu at 1.94 Å, 5 Na at 2.31–2.63 Å
O ×4 at 0.7442 0.3726 0.1961; neighbours 2 Cu at 1.85–1.96 Å, 4 Na at 2.35–2.42 Å
O ×4 at 0.2247 0.3799 0.2930; neighbours 2 Cu at 1.83–1.95 Å, 4 Na at 2.32–2.59 Å
Volume 180.0 Å³ per formula unit, formation energy -1708 kJ/mol

Pd3Te
Space group P4/mmm (No. 123), 4 atoms in the conventional cell
Cell: a = 3.450 Å, c = 5.528 Å
Te ×1 at 0.0000 0.0000 0.0000; neighbours 10 Pd at 2.76–2.81 Å
Pd ×2 at 0.5000 0.5000 0.7475; neighbours 10 Pd at 2.74–3.45 Å, 4 Te at 2.81 Å
Pd ×1 at 0.0000 0.0000 0.5000; neighbours 2 Te at 2.76 Å, 12 Pd at 2.80–3.45 Å
Volume 65.8 Å³ per formula unit, formation energy -80 kJ/mol

Ba2MgGdMoO6
Space group P-1 (No. 2), 11 atoms in the conventional cell
Cell: a = 6.003 Å, b = 6.008 Å, c = 6.108 Å, α = 66.24 °, β = 65.61 °, γ = 60.25 °
Ba ×2 at 0.1860 0.2031 0.3634; neighbours 9 O at 2.61–3.38 Å
Gd ×1 at 0.0000 0.0000 0.0000; neighbours 6 O at 2.22–2.45 Å
Mg ×1 at 0.5000 0.5000 0.0000; neighbours 4 O at 1.98–2.03 Å
Mo ×1 at 0.5000 0.5000 0.5000; neighbours 6 O at 2.10–2.20 Å
O ×2 at 0.6885 0.2503 0.2604; neighbours 1 Mg at 1.98 Å, 1 Mo at 2.10 Å, 1 Gd at 2.23 Å, 3 Ba at 2.76–3.16 Å
O ×2 at 0.2156 0.3088 0.7233; neighbours 1 Mo at 2.20 Å, 1 Gd at 2.45 Å, 3 Ba at 2.61–3.38 Å
O ×2 at 0.2774 0.7373 0.2390; neighbours 1 Mg at 2.03 Å, 1 Mo at 2.10 Å, 1 Gd at 2.22 Å, 3 Ba at 2.81–3.26 Å
Volume 168.6 Å³ per formula unit, formation energy -2761 kJ/mol

Cd2VN3
Space group Cmc2_1 (No. 36), 24 atoms in the conventional cell
Cell: a = 10.224 Å, b = 5.972 Å, c = 5.500 Å
V ×4 at 0.0000 0.3409 0.4609; neighbours 4 N at 1.77–1.89 Å
Cd ×8 at 0.1620 0.1723 0.9656; neighbours 4 N at 2.22–2.27 Å
N ×8 at 0.1417 0.1893 0.3758; neighbours 1 V at 1.77 Å, 3 Cd at 2.22–2.27 Å
N ×4 at 0.0000 0.3832 0.8008; neighbours 2 V at 1.87–1.89 Å, 2 Cd at 2.27 Å
Volume 84.0 Å³ per formula unit, formation energy -71 kJ/mol

Sr2CaCu2Bi2O8
Space group Ccc2 (No. 37), 60 atoms in the conventional cell
Cell: a = 5.427 Å, b = 31.118 Å, c = 5.352 Å
Sr ×8 at 0.7462 0.1449 0.5126; neighbours 9 O at 2.54–3.03 Å
Ca ×4 at 0.2500 0.2500 0.0133; neighbours 8 O at 2.46–2.49 Å
Cu ×8 at 0.7503 0.2000 0.0131; neighbours 4 O at 1.90 Å
Bi ×8 at 0.2707 0.4473 0.5454; neighbours 3 O at 2.00–2.15 Å
O ×8 at 0.2794 0.1160 0.5100; neighbours 1 Bi at 2.00 Å, 4 Sr at 2.69–3.03 Å
O ×8 at 0.9996 0.2999 0.2635; neighbours 2 Cu at 1.91 Å, 2 Ca at 2.46 Å, 2 Sr at 2.55 Å
O ×8 at 0.3536 0.4436 0.9378; neighbours 2 Bi at 2.12–2.15 Å, 1 Sr at 2.84 Å
O ×8 at 0.5003 0.3016 0.7628; neighbours 2 Cu at 1.90 Å, 2 Ca at 2.49 Å, 2 Sr at 2.54 Å
Volume 226.0 Å³ per formula unit, formation energy -2770 kJ/mol

U2PS
Space group P4/mmm (No. 123), 4 atoms in the conventional cell
Cell: a = 3.927 Å, c = 5.553 Å
U ×1 at 0.0000 0.0000 0.5000; neighbours 2 P at 2.78 Å, 4 S at 2.78 Å
U ×1 at 0.5000 0.5000 0.0000; neighbours 2 S at 2.78 Å, 4 P at 2.78 Å
P ×1 at 0.0000 0.0000 0.0000; neighbours 6 U at 2.78 Å
S ×1 at 0.5000 0.5000 0.5000; neighbours 6 U at 2.78 Å
Volume 85.6 Å³ per formula unit, formation energy -610 kJ/mol